# Li2Cr2VO6 polymorphs (calculated, ±7 meV/atom)

a) C2/m, 104.4 Å³ per formula unit, energy above the lowest 0 meV/atom
   Li: 6 O at 2.05–2.21 Å
   V: 6 O at 1.85–1.99 Å, 0 to 1 V at 2.82 Å
   Cr: 6 O at 1.93–2.03 Å
   O: 1 to 3 Cr at 1.93–2.03 Å, 0 to 2 V at 1.85–1.99 Å, 2 Li at 2.05–2.21 Å
b) Cmce, 108.8 Å³ per formula unit, energy above the lowest 33 meV/atom
   Li: 4 O at 1.97–2.06 Å
   V: 6 O at 1.85–2.01 Å
   Cr: 6 O at 1.97–1.99 Å
   O: 1 V at 1.85–2.01 Å, 2 Cr at 1.97–1.99 Å, 0 to 2 Li at 1.97–2.06 Å


# LiCrVP2O8F2 polymorphs (±10 kJ/mol)

a) P1, 209.4 Å³ per formula unit, energy above the lowest 661.9 kJ/mol; a = 5.198 Å, b = 6.210 Å, c = 7.542 Å, α = 101.8 °, β = 107.7 °, γ = 107.3 °
   Li: 2 F at 1.82–1.89 Å, 2 O at 2.08–2.13 Å
   V: 6 O at 1.79–2.09 Å
   Cr: 2 F at 1.81–1.83 Å, 3 O at 1.92–2.03 Å
   P: 3 O at 1.49–1.56 Å, 1 P at 2.17 Å
   O: 0 to 1 O at 1.45 Å, 0 to 1 V at 1.79–2.09 Å, 0 to 1 P at 1.49–1.56 Å, 0 to 1 Cr at 1.92–2.03 Å, 0 to 1 Li at 2.08–2.13 Å
   F: 1 Cr at 1.81–1.83 Å, 1 Li at 1.82–1.89 Å
b) P1, 165.5 Å³ per formula unit, energy above the lowest 1.9 kJ/mol; a = 5.046 Å, b = 7.169 Å, c = 24.065 Å, α = 97.5 °, β = 90.8 °, γ = 106.2 °
   Li: 1 F at 1.88–1.90 Å, 4 O at 1.99–2.29 Å
   V: 4 O at 1.75–1.97 Å, 2 F at 1.88–1.96 Å
   Cr: 2 F at 1.91–1.96 Å, 4 O at 1.91–2.00 Å
   P: 4 O at 1.50–1.59 Å
   O: 1 P at 1.50–1.59 Å, 0 to 1 Cr at 1.91–2.00 Å, 0 to 1 V at 1.75–1.97 Å, 0 to 1 Li at 1.99–2.29 Å
   F: 1 V at 1.88–1.96 Å, 1 Cr at 1.91–1.96 Å, 0 to 1 Li at 1.88–1.90 Å
c) P1, 165.3 Å³ per formula unit, energy above the lowest 4.2 kJ/mol; a = 7.158 Å, b = 7.737 Å, c = 10.052 Å, α = 67.4 °, β = 75.1 °, γ = 87.1 °
   Li: 1 F at 1.89–1.90 Å, 4 O at 2.01–2.20 Å
   V: 4 O at 1.76–1.99 Å, 2 F at 1.88–1.96 Å
   Cr: 2 F at 1.91–1.96 Å, 4 O at 1.92–1.99 Å
   P: 4 O at 1.50–1.59 Å
   O: 1 P at 1.50–1.59 Å, 0 to 1 Cr at 1.92–1.99 Å, 0 to 1 V at 1.76–1.99 Å, 0 to 1 Li at 2.01–2.20 Å
   F: 1 V at 1.88–1.96 Å, 1 Cr at 1.91–1.96 Å, 0 to 1 Li at 1.89–1.90 Å
d) P-1, 165.6 Å³ per formula unit, energy above the lowest 4.1 kJ/mol; a = 5.048 Å, b = 7.168 Å, c = 10.065 Å, α = 102.6 °, β = 99.6 °, γ = 106.2 °
   Li: 1 F at 1.89 Å, 4 O at 1.99–2.27 Å
   V: 4 O at 1.78–1.97 Å, 2 F at 1.90–1.94 Å
   Cr: 4 O at 1.91–2.00 Å, 2 F at 1.92–1.95 Å
   P: 4 O at 1.50–1.58 Å
   O: 1 P at 1.50–1.58 Å, 0 to 1 V at 1.78–1.97 Å, 0 to 1 Cr at 1.91–2.00 Å, 0 to 1 Li at 1.99–2.27 Å
   F: 0 to 1 Li at 1.89 Å, 1 V at 1.90–1.94 Å, 1 Cr at 1.92–1.95 Å
e) P1, 165.5 Å³ per formula unit, energy above the lowest 2.9 kJ/mol; a = 5.047 Å, b = 7.167 Å, c = 14.345 Å, α = 91.7 °, β = 94.0 °, γ = 106.2 °
   Li: 1 F at 1.88–1.90 Å, 4 O at 1.98–2.29 Å
   V: 4 O at 1.75–1.97 Å, 2 F at 1.88–1.96 Å
   Cr: 2 F at 1.91–1.95 Å, 4 O at 1.91–2.00 Å
   P: 4 O at 1.50–1.59 Å
   O: 1 P at 1.50–1.59 Å, 0 to 1 Cr at 1.91–2.00 Å, 0 to 1 Li at 1.98–2.29 Å, 0 to 1 V at 1.75–1.97 Å
   F: 1 V at 1.88–1.96 Å, 1 Cr at 1.91–1.95 Å, 0 to 1 Li at 1.88–1.90 Å
f) P-1, 165.4 Å³ per formula unit, energy above the lowest 8.9 kJ/mol; a = 5.039 Å, b = 7.187 Å, c = 10.215 Å, α = 103.7 °, β = 97.3 °, γ = 109.2 °
   Li: 1 F at 1.90 Å, 4 O at 2.01–2.16 Å
   V: 4 O at 1.77–1.96 Å, 2 F at 1.89–1.95 Å
   Cr: 2 F at 1.93 Å, 4 O at 1.93–1.98 Å
   P: 4 O at 1.49–1.58 Å
   O: 1 P at 1.49–1.58 Å, 0 to 1 V at 1.77–1.96 Å, 0 to 1 Li at 2.01–2.16 Å, 0 to 1 Cr at 1.93–1.98 Å
   F: 1 V at 1.89–1.95 Å, 1 Cr at 1.93 Å, 0 to 1 Li at 1.90 Å
g) P-1, 165.1 Å³ per formula unit, energy above the lowest 9.5 kJ/mol; a = 6.760 Å, b = 7.153 Å, c = 7.736 Å, α = 86.9 °, β = 87.8 °, γ = 62.1 °
   Li: 1 F at 1.89 Å, 4 O at 2.01–2.15 Å
   V: 4 O at 1.79–1.97 Å, 2 F at 1.90–1.94 Å
   Cr: 4 O at 1.94–1.97 Å, 2 F at 1.93 Å
   P: 4 O at 1.50–1.58 Å
   O: 1 P at 1.50–1.58 Å, 0 to 1 Cr at 1.94–1.97 Å, 0 to 1 V at 1.79–1.97 Å, 0 to 1 Li at 2.01–2.15 Å
   F: 0 to 1 Li at 1.89 Å, 1 V at 1.90–1.94 Å, 1 Cr at 1.93 Å
h) P1, 165.4 Å³ per formula unit, energy above the lowest 0.0 kJ/mol; a = 5.046 Å, b = 5.228 Å, c = 7.167 Å, α = 109.9 °, β = 106.2 °, γ = 97.3 °
   Li: 1 F at 1.90 Å, 4 O at 2.01–2.13 Å
   V: 4 O at 1.75–1.97 Å, 2 F at 1.89–1.95 Å
   Cr: 2 F at 1.91–1.96 Å, 4 O at 1.93–1.97 Å
   P: 4 O at 1.50–1.59 Å
   O: 1 P at 1.50–1.59 Å, 0 to 1 V at 1.75–1.97 Å, 0 to 1 Cr at 1.93–1.97 Å, 0 to 1 Li at 2.01–2.13 Å
   F: 0 to 1 Li at 1.90 Å, 1 V at 1.89–1.95 Å, 1 Cr at 1.91–1.96 Å


# MgCrV3O10 polymorphs (±2 kcal/mol)

A) Cm, 190.1 Å³ per formula unit, energy above the lowest 0.0 kcal/mol; a = 8.995 Å, b = 6.495 Å, c = 6.665 Å, β = 102.5 °
   Mg: 6 O at 2.02–2.09 Å
   V: 4 to 6 O at 1.62–2.24 Å
   Cr: 4 O at 1.65–1.75 Å
   O: 0 to 1 Cr at 1.65–1.75 Å, 1 to 3 V at 1.62–2.24 Å, 0 to 1 Mg at 2.02–2.09 Å

B) Pmm2, 219.7 Å³ per formula unit, energy above the lowest 36.0 kcal/mol; a = 6.348 Å, b = 6.473 Å, c = 5.346 Å
   Mg: 4 O at 1.99 Å
   V: 4 to 5 O at 1.59–1.98 Å
   Cr: 4 O at 1.76–1.78 Å
   O: 0 to 1 Cr at 1.76–1.78 Å, 1 to 2 V at 1.59–1.98 Å, 0 to 1 Mg at 1.99 Å

C) C2, 201.1 Å³ per formula unit, energy above the lowest 7.5 kcal/mol; a = 9.229 Å, b = 9.230 Å, c = 4.738 Å, β = 94.8 °
   Mg: 6 O at 2.04–2.11 Å
   V: 4 to 5 O at 1.62–1.98 Å
   Cr: 4 O at 1.69–1.74 Å
   O: 0 to 1 Cr at 1.69–1.74 Å, 1 to 2 V at 1.62–1.98 Å, 0 to 1 Mg at 2.04–2.11 Å